## Crystal structure (calculated, machine-learned potential, ±5 kJ/mol per atom)

Sr2AuP
Space group Fm-3m (No. 225), 16 atoms in the conventional cell
Cell: a = 7.452 Å
Sr ×8 at 0.7500 0.7500 0.2500; neighbours 4 Au at 3.23 Å, 4 P at 3.23 Å, 6 Sr at 3.73 Å
P ×4 at 0.5000 0.0000 0.0000; neighbours 8 Sr at 3.23 Å
Au ×4 at 0.0000 0.0000 0.0000; neighbours 8 Sr at 3.23 Å
Volume 103.4 Å³ per formula unit, formation energy -359 kJ/mol

---

## Crystal structures (±6 kJ/mol per atom)

PaAuTe2
Space group Fm-3m (No. 225), 16 atoms in the conventional cell
Cell: a = 7.335 Å
Pa ×4 at 0.5000 0.5000 0.5000; neighbours 8 Te at 3.18 Å, 6 Au at 3.67 Å
Te ×8 at 0.2500 0.7500 0.2500; neighbours 4 Au at 3.18 Å, 4 Pa at 3.18 Å
Au ×4 at 0.5000 0.0000 0.5000; neighbours 8 Te at 3.18 Å, 6 Pa at 3.67 Å
Volume 98.7 Å³ per formula unit, formation energy -186 kJ/mol
Same arrangement of atoms: OsBiSb2, MgCeHg2, MgHfZn2, HoScAl2

---

PaAu2Tl
Space group Fm-3m (No. 225), 16 atoms in the conventional cell
Cell: a = 6.991 Å
Pa ×4 at 0.0000 0.0000 0.0000; neighbours 8 Au at 3.03 Å, 6 Tl at 3.50 Å, 12 Pa at 4.94 Å
Tl ×4 at 0.5000 0.5000 0.5000; neighbours 8 Au at 3.03 Å, 6 Pa at 3.50 Å
Au ×8 at 0.2500 0.2500 0.2500; neighbours 4 Tl at 3.03 Å, 4 Pa at 3.03 Å
Volume 85.4 Å³ per formula unit, formation energy -119 kJ/mol
Same arrangement of atoms: PmGdCu2, CeAgZn2

---

AuPb4
Space group Fd-3m (No. 227), 40 atoms in the conventional cell, origin choice 2
Cell: a = 10.754 Å
Pb ×32 at 0.2696 0.7696 0.7696; neighbours 1 Au at 2.69 Å, 3 Pb at 3.21 Å
Au ×8 at 0.3750 0.3750 0.8750; neighbours 4 Pb at 2.69 Å
Volume 155.5 Å³ per formula unit, formation energy 153 kJ/mol
Same arrangement of atoms: AuBi4

---

Au2Pb
Space group Fd-3m (No. 227), 24 atoms in the conventional cell, origin choice 2
Cell: a = 7.900 Å
Pb ×8 at 0.1250 0.6250 0.6250; neighbours 12 Au at 3.27 Å, 4 Pb at 3.42 Å
Au ×16 at 0.7500 0.2500 0.0000; neighbours 6 Au at 2.79 Å, 6 Pb at 3.27 Å
Volume 61.6 Å³ per formula unit, formation energy 14 kJ/mol
Same arrangement of atoms: ZrFe2, YAl2, TiCo2, MgNi2